Relaxed crystal structures (computed, from a machine-learned potential, ±0.05 eV/atom)

### BaCuSF
Space group P4/nmm (No. 129), 8 atoms in the conventional cell, origin choice 2
Cell: a = 4.084 Å, c = 8.986 Å
Ba ×2 at 0.2500 0.2500 0.8214; neighbours 4 F at 2.60 Å, 4 S at 3.28 Å
Cu ×2 at 0.7500 0.2500 0.5000; neighbours 4 S at 2.44 Å
S ×2 at 0.2500 0.2500 0.3521; neighbours 4 Cu at 2.44 Å, 4 Ba at 3.28 Å
F ×2 at 0.7500 0.2500 0.0000; neighbours 4 Ba at 2.60 Å
Volume 74.9 Å³ per formula unit, formation energy -2.342 eV/atom

---

### Na3ZnCPO7
Space group P2_1/m (No. 11), 26 atoms in the conventional cell
Cell: a = 5.088 Å, b = 6.569 Å, c = 8.849 Å, β = 90.01 °
Na ×2 at 0.7394 0.7500 0.0832; neighbours 6 O at 2.29–2.71 Å
Na ×4 at 0.2518 0.9985 0.2600; neighbours 7 O at 2.28–2.80 Å
Zn ×2 at 0.7214 0.2500 0.3616; neighbours 6 O at 2.00–2.32 Å
P ×2 at 0.7926 0.7500 0.4147; neighbours 4 O at 1.53–1.55 Å
C ×2 at 0.7634 0.2500 0.0652; neighbours 3 O at 1.28 Å
O ×2 at 0.2062 0.7500 0.0789; neighbours 1 C at 1.28 Å, 4 Na at 2.30–2.71 Å
O ×2 at 0.5326 0.2500 0.1234; neighbours 1 C at 1.28 Å, 3 Na at 2.29–2.50 Å, 1 Zn at 2.32 Å
O ×2 at 0.9648 0.2500 0.1535; neighbours 1 C at 1.29 Å, 1 Zn at 2.22 Å, 3 Na at 2.40–2.58 Å
O ×4 at 0.7168 0.9370 0.3195; neighbours 1 P at 1.54 Å, 1 Zn at 2.09 Å, 3 Na at 2.43–2.80 Å
O ×2 at 0.0938 0.7500 0.4394; neighbours 1 P at 1.55 Å, 1 Zn at 2.00 Å, 2 Na at 2.42 Å
O ×2 at 0.3411 0.2500 0.4307; neighbours 1 P at 1.53 Å, 1 Zn at 2.03 Å, 2 Na at 2.28 Å
Volume 147.9 Å³ per formula unit, formation energy -2.229 eV/atom

---

### Tl4MgAl4O12
Space group P1 (No. 1), 21 atoms in the conventional cell
Cell: a = 5.779 Å, b = 6.352 Å, c = 8.183 Å, α = 83.40 °, β = 84.17 °, γ = 64.89 °
Mg ×1 at 0.6983 0.7241 0.2671; neighbours 4 O at 1.92–2.02 Å
Al ×1 at 0.0079 0.5491 0.9102; neighbours 4 O at 1.73–1.82 Å
Al ×1 at 0.0265 0.4839 0.5321; neighbours 5 O at 1.76–1.93 Å
Al ×1 at 0.5701 0.0533 0.9980; neighbours 5 O at 1.82–1.96 Å
Al ×1 at 0.5888 0.0354 0.5690; neighbours 4 O at 1.75–1.82 Å
Tl ×1 at 0.0448 0.1111 0.2701; neighbours 6 O at 2.07–3.04 Å
Tl ×1 at 0.4015 0.4724 0.2219; neighbours 6 O at 2.37–3.10 Å
Tl ×1 at 0.5126 0.5181 0.6781; neighbours 6 O at 2.04–2.82 Å
Tl ×1 at 0.0636 0.0670 0.8195; neighbours 6 O at 2.14–2.33 Å
O ×1 at 0.8803 0.4657 0.7471; neighbours 2 Al at 1.82–1.89 Å, 2 Tl at 2.13–2.32 Å
O ×1 at 0.7193 0.1978 0.4342; neighbours 1 Al at 1.75 Å, 3 Tl at 2.10–2.82 Å
O ×1 at 0.8163 0.1365 0.0547; neighbours 1 Al at 1.83 Å, 3 Tl at 2.25–2.80 Å
O ×1 at 0.7435 0.7374 0.0196; neighbours 2 Al at 1.73–1.82 Å, 1 Mg at 2.01 Å
O ×1 at 0.6997 0.7492 0.5112; neighbours 2 Al at 1.76–1.93 Å, 1 Mg at 2.02 Å, 1 Tl at 2.40 Å
O ×1 at 0.6656 0.0953 0.7643; neighbours 2 Al at 1.82–1.96 Å, 2 Tl at 2.32–2.48 Å
O ×1 at 0.4299 0.0272 0.2177; neighbours 1 Al at 1.91 Å, 1 Mg at 1.92 Å, 2 Tl at 2.07–2.77 Å
O ×1 at 0.2415 0.2609 0.9543; neighbours 2 Al at 1.78–1.84 Å, 3 Tl at 2.33–3.10 Å
O ×1 at 0.2470 0.1638 0.5850; neighbours 2 Al at 1.79–1.91 Å, 2 Tl at 2.25–3.04 Å
O ×1 at 0.2155 0.6948 0.8628; neighbours 1 Al at 1.79 Å, 2 Tl at 2.14–2.17 Å
O ×1 at 0.2306 0.6277 0.5155; neighbours 1 Al at 1.76 Å, 2 Tl at 2.04–2.64 Å
O ×1 at 0.0092 0.4544 0.3178; neighbours 1 Al at 1.80 Å, 1 Mg at 1.93 Å, 2 Tl at 2.18–2.37 Å
Volume 269.7 Å³ per formula unit, formation energy -2.077 eV/atom

---

### Li5Co2Cu5O12
Space group P1 (No. 1), 24 atoms in the conventional cell
Cell: a = 4.932 Å, b = 4.940 Å, c = 9.405 Å, α = 92.20 °, β = 91.92 °, γ = 115.53 °
Li ×1 at 0.6661 0.8355 0.7449; neighbours 6 O at 2.04–2.15 Å
Li ×1 at 0.8488 0.6756 0.2542; neighbours 6 O at 1.97–2.20 Å
Li ×1 at 0.1588 0.3308 0.2549; neighbours 6 O at 2.02–2.17 Å
Li ×1 at 0.3300 0.1567 0.7476; neighbours 6 O at 1.98–2.16 Å
Li ×1 at 0.9236 0.0895 0.5006; neighbours 6 O at 1.98–2.33 Å
Co ×1 at 0.2452 0.7579 0.5006; neighbours 6 O at 1.84–1.92 Å
Co ×1 at 0.7507 0.2483 0.9998; neighbours 6 O at 1.87–1.91 Å
Cu ×1 at 0.0812 0.9173 1.0000; neighbours 6 O at 1.95–2.34 Å
Cu ×1 at 0.5088 0.0054 0.2527; neighbours 4 O at 1.89–1.97 Å
Cu ×1 at 0.9964 0.4898 0.7475; neighbours 4 O at 1.90–1.96 Å
Cu ×1 at 0.4213 0.5790 0.0001; neighbours 6 O at 1.94–2.36 Å
Cu ×1 at 0.5783 0.4194 0.4997; neighbours 6 O at 1.88–2.34 Å
O ×1 at 0.2042 0.0124 0.3680; neighbours 1 Co at 1.87 Å, 2 Cu at 1.89–2.33 Å, 3 Li at 2.02–2.05 Å
O ×1 at 0.9909 0.7937 0.6308; neighbours 1 Co at 1.84 Å, 2 Cu at 1.90–2.34 Å, 3 Li at 2.04–2.09 Å
O ×1 at 0.4229 0.9185 0.9016; neighbours 1 Co at 1.91 Å, 2 Cu at 1.94 Å, 2 Li at 2.06 Å
O ×1 at 0.0797 0.5760 0.0978; neighbours 1 Co at 1.90 Å, 2 Cu at 1.94 Å, 2 Li at 2.06–2.08 Å
O ×1 at 0.5124 0.6988 0.3797; neighbours 1 Co at 1.88 Å, 2 Cu at 1.94–1.97 Å, 3 Li at 2.11–2.33 Å
O ×1 at 0.3017 0.4813 0.6212; neighbours 1 Co at 1.91 Å, 2 Cu at 1.92–1.96 Å, 3 Li at 2.08–2.26 Å
O ×1 at 0.6962 0.5076 0.8733; neighbours 1 Co at 1.88 Å, 3 Cu at 1.95–2.34 Å, 2 Li at 2.11–2.16 Å
O ×1 at 0.4909 0.3035 0.1260; neighbours 1 Co at 1.87 Å, 3 Cu at 1.96–2.34 Å, 2 Li at 2.12–2.20 Å
O ×1 at 0.9088 0.4308 0.4018; neighbours 1 Cu at 1.88 Å, 1 Co at 1.92 Å, 3 Li at 1.97–2.06 Å
O ×1 at 0.5691 0.0893 0.5975; neighbours 1 Cu at 1.89 Å, 1 Co at 1.90 Å, 3 Li at 1.98–2.08 Å
O ×1 at 0.0088 0.1926 0.8719; neighbours 1 Co at 1.88 Å, 3 Cu at 1.93–2.36 Å, 2 Li at 2.06–2.13 Å
O ×1 at 0.8052 0.9903 0.1279; neighbours 1 Co at 1.88 Å, 3 Cu at 1.93–2.35 Å, 2 Li at 2.07–2.12 Å
Volume 206.3 Å³ per formula unit, formation energy -1.284 eV/atom

---

### Tb5Bi3
Space group P6_3/mcm (No. 193), 16 atoms in the conventional cell
Cell: a = 9.080 Å, c = 6.328 Å
Tb ×4 at 0.6667 0.3333 0.0000; neighbours 8 Tb at 3.16–3.85 Å, 6 Bi at 3.22 Å
Tb ×6 at 0.7564 0.7564 0.7500; neighbours 5 Bi at 3.09–3.43 Å, 10 Tb at 3.83–3.86 Å
Bi ×6 at 0.3894 0.3894 0.7500; neighbours 9 Tb at 3.09–3.43 Å
Volume 225.9 Å³ per formula unit, formation energy -0.900 eV/atom

---

### Mn3O2F4
Space group C2 (No. 5), 36 atoms in the conventional cell
Cell: a = 6.524 Å, b = 6.535 Å, c = 9.616 Å, β = 92.15 °
Mn ×4 at 0.9734 0.0209 0.8257; neighbours 2 O at 1.84 Å, 4 F at 1.95–2.24 Å
Mn ×2 at 0.5000 0.5124 0.5000; neighbours 4 F at 2.06–2.20 Å, 2 O at 2.07 Å
Mn ×4 at 0.5084 0.9790 0.6755; neighbours 2 O at 1.84–1.86 Å, 4 F at 1.95–2.22 Å
Mn ×2 at 0.5000 0.0204 0.0000; neighbours 4 F at 2.03–2.14 Å, 2 O at 2.12 Å
O ×4 at 0.5153 0.6952 0.3243; neighbours 3 Mn at 1.84–2.07 Å
O ×4 at 0.3097 0.9993 0.1735; neighbours 3 Mn at 1.84–2.12 Å
F ×2 at 0.5000 0.7096 0.0000; neighbours 3 Mn at 2.03–2.08 Å
F ×4 at 0.2721 0.0079 0.8340; neighbours 3 Mn at 1.95–2.22 Å
F ×4 at 0.3147 0.9809 0.5139; neighbours 3 Mn at 1.97–2.19 Å
F ×2 at 0.5000 0.3391 0.0000; neighbours 3 Mn at 2.06–2.08 Å
F ×4 at 0.5058 0.2761 0.3367; neighbours 3 Mn at 1.95–2.24 Å
Volume 102.4 Å³ per formula unit, formation energy -2.522 eV/atom

---

### CoO2
Space group P-1 (No. 2), 3 atoms in the conventional cell
Cell: a = 2.792 Å, b = 2.793 Å, c = 11.524 Å, α = 89.76 °, β = 85.73 °, γ = 60.04 °
Co ×1 at 0.5000 0.0000 0.5000; neighbours 6 O at 1.87 Å
O ×2 at 0.8658 0.3185 0.4183; neighbours 3 Co at 1.87 Å
Volume 77.6 Å³ per formula unit, formation energy -0.850 eV/atom

---

### TiRuSi
Space group Pnma (No. 62), 12 atoms in the conventional cell
Cell: a = 6.077 Å, b = 3.935 Å, c = 7.187 Å
Ti ×4 at 0.9841 0.7500 0.3121; neighbours 5 Si at 2.70–2.75 Å, 6 Ru at 2.76–2.92 Å, 6 Ti at 3.17–3.93 Å
Si ×4 at 0.2223 0.7500 0.8761; neighbours 4 Ru at 2.38–2.41 Å, 5 Ti at 2.70–2.75 Å
Ru ×4 at 0.8353 0.7500 0.9447; neighbours 4 Si at 2.38–2.41 Å, 6 Ti at 2.76–2.92 Å, 2 Ru at 2.92 Å
Volume 43.0 Å³ per formula unit, formation energy -0.798 eV/atom

---

Crystal structures of BaMgCuS2 (±3 kJ/mol)

1) Pm, 114.8 Å³ per formula unit, relative energy 35.0 kJ/mol; a = 4.502 Å, b = 3.951 Å, c = 6.742 Å, β = 106.7 °
   Ba (0.796, 0.500, 0.519): 7 S at 3.15–3.95 Å
   Mg (0.488, 0.500, 0.959): 4 S at 2.47–2.58 Å
   Cu (0.283, 0.000, 0.188): 2 S at 2.21 Å
   S (0.053, 0.500, 0.131): 2 Cu at 2.21 Å, 2 Mg at 2.47–2.55 Å, 3 Ba at 3.15–3.95 Å
   S (0.379, 0.000, 0.703): 2 Mg at 2.58 Å, 4 Ba at 3.21–3.23 Å
2) Cm, 114.5 Å³ per formula unit, relative energy 0.0 kJ/mol; a = 12.337 Å, b = 4.233 Å, c = 4.392 Å, β = 93.5 °
   Ba (0.788, 0.000, 0.516): 7 S at 3.09–3.51 Å
   Mg (0.024, 0.500, 0.146): 3 S at 2.38–2.59 Å
   Cu (0.644, 0.500, 0.973): 3 S at 2.33–2.41 Å
   S (0.834, 0.500, 0.019): 1 Cu at 2.34 Å, 1 Mg at 2.38 Å, 4 Ba at 3.09–3.12 Å
   S (0.071, 0.000, 0.470): 2 Cu at 2.33–2.41 Å, 2 Mg at 2.59 Å, 3 Ba at 3.41–3.51 Å

---

Isostructural Ba2MgCuA2F14, A = Ti, Cr, Fe and Co, C2/c (No. 15) (±0.03 eV/atom)

compound: Ba2MgCuTi2F14, Ba2MgCuCr2F14, Ba2MgCuFe2F14, Ba2MgCuCo2F14
a (Å): 13.852, 13.829, 13.827, 13.643
b (Å): 5.227, 5.147, 5.171, 5.210
c (Å): 14.591, 14.338, 14.402, 14.388
β (°): 91.7, 91.3, 91.3, 92.0
formation energy (eV/atom): -3.570, -3.340, -3.169, -2.959

---

Crystal structures of BaCuO2 (±7 meV/atom)

a) Cmcm, 64.8 Å³ per formula unit, relative energy 0 meV/atom; a = 3.897 Å, b = 16.619 Å, c = 4.000 Å
   Ba (0.500, 0.835, 0.250): 7 O at 2.65–2.80 Å
   Cu (0.500, 0.560, 0.250): 4 O at 1.88–2.00 Å
   O (0.000, 0.825, 0.750): 1 Cu at 1.90 Å, 5 Ba at 2.65–2.80 Å
   O (0.000, 0.947, 0.250): 3 Cu at 1.88–2.00 Å, 2 Ba at 2.70 Å
b) P4/mmm, 59.5 Å³ per formula unit, relative energy 69 meV/atom; a = 3.969 Å, c = 3.776 Å
   Ba (0.500, 0.500, 0.500): 8 O at 2.74 Å
   Cu (0.000, 0.000, 0.000): 4 O at 1.98 Å
   O (0.500, 0.000, 0.000): 2 Cu at 1.98 Å, 4 Ba at 2.74 Å
c) Pbam, 63.8 Å³ per formula unit, relative energy 136 meV/atom; a = 5.978 Å, b = 11.754 Å, c = 3.634 Å
   Ba (0.735, 0.644, 0.500): 8 O at 2.64–3.25 Å
   Cu (0.729, 0.874, 0.000): 4 O at 1.89–2.28 Å
   O (0.734, 0.416, 0.500): 2 Cu at 1.89 Å, 4 Ba at 2.69–3.25 Å
   O (0.002, 0.263, 0.000): 2 Cu at 1.90–2.28 Å, 4 Ba at 2.64–2.69 Å
d) Cmmm, 60.4 Å³ per formula unit, relative energy 80 meV/atom; a = 5.696 Å, b = 11.580 Å, c = 3.660 Å
   Ba (0.000, 0.364, 0.500): 8 O at 2.67–2.87 Å
   Cu (0.500, 0.623, 0.000): 4 O at 1.93–2.05 Å
   O (0.270, 0.500, 0.000): 2 Cu at 1.93 Å, 4 Ba at 2.87 Å
   O (0.250, 0.250, 0.000): 2 Cu at 2.05 Å, 4 Ba at 2.67 Å